Bond lengths by coordination number (calculated, from a machine-learned potential)

bond,neighbours,"average length, median (Å)","average length, middle 80% (Å)",crystals,example
Ta(III)–Cl,6,2.46,2.46–2.47,12,Rb2NaTaCl6

---

- Ta(III)–F: neighbours 6, average length, median 2.07 Å, average length, middle 80% 1.90–2.10 Å, crystals 22, example Cs2AgTaF6

---

| bond | neighbours | average length, median (Å) | average length, middle 80% (Å) | crystals | example |
| --- | --- | --- | --- | --- | --- |
| Ta(III)–I | 6 | 2.81 | 2.81–2.82 | 12 | Rb2LiTaI6 |